Crystal structure (calculated, ±5 kJ/mol per atom)

Gd2CoNi3
Space group P-6m2 (No. 187), 6 atoms in the conventional cell
Cell: a = 3.973 Å, c = 7.642 Å
Gd ×2 at 0.6667 0.3333 0.2486
Co ×1 at 0.0000 0.0000 0.0000
Ni ×1 at 0.0000 0.0000 0.5000
Ni ×1 at 0.3333 0.6667 0.0000
Ni ×1 at 0.3333 0.6667 0.5000
Volume 104.5 Å³ per formula unit, formation energy -147 kJ/mol